## Relaxed crystal structures (computed, machine-learned potential, ±0.03 eV/atom)

### CsLa6FeI10
Space group Pnma (No. 62), 72 atoms in the conventional cell
Cell: a = 15.341 Å, b = 13.643 Å, c = 14.204 Å
Cs ×4 at 0.4056 0.7500 0.4963
La ×4 at 0.0110 0.7500 0.3888
La ×4 at 0.2290 0.7500 0.8939
La ×8 at 0.0519 0.1023 0.3810
La ×8 at 0.2929 0.6029 0.1188
Fe ×4 at 0.3724 0.7500 0.0012
I ×8 at 0.4597 0.5762 0.2577
I ×8 at 0.1324 0.5868 0.4993
I ×4 at 0.0427 0.7500 0.7632
I ×4 at 0.2137 0.7500 0.2767
I ×8 at 0.2071 0.0950 0.2306
I ×8 at 0.1184 0.5789 0.9984
Volume 743.2 Å³ per formula unit, formation energy -1.418 eV/atom

---

### Li7Fe5O12
Space group C2 (No. 5), 48 atoms in the conventional cell
Cell: a = 5.038 Å, b = 8.724 Å, c = 9.658 Å, β = 99.99 °
Li ×4 at 0.7643 0.4160 0.7561
Li ×2 at 0.0000 0.2485 0.0000
Li ×4 at 0.2525 0.7418 0.2442
Li ×4 at 0.2444 0.5874 0.7559
Fe ×2 at 0.0000 0.4147 0.5000
Fe ×2 at 0.0000 0.7491 0.5000
Fe ×2 at 0.0000 0.0809 0.5000
Fe ×2 at 0.0000 0.9152 0.0000
Fe ×2 at 0.0000 0.5819 0.0000
O ×4 at 0.1260 0.4327 0.8875
O ×4 at 0.3720 0.4145 0.6165
O ×4 at 0.8732 0.2484 0.6181
O ×4 at 0.8953 0.7382 0.1126
O ×4 at 0.1291 0.5818 0.3856
O ×4 at 0.3430 0.5747 0.1125
Volume 209.0 Å³ per formula unit, formation energy -1.917 eV/atom

---

### BaCr2Ru4O12
Space group P4 (No. 75), 76 atoms in the conventional cell
Cell: a = 9.873 Å, c = 9.091 Å
Ba ×1 at 0.5000 0.5000 0.8828
Ba ×1 at 0.0000 0.0000 0.6291
Ba ×1 at 0.5000 0.5000 0.4599
Ba ×1 at 0.0000 0.0000 0.0406
Cr ×4 at 0.6515 0.8326 0.8353
Cr ×4 at 0.8506 0.6685 0.9961
Ru ×4 at 0.8483 0.6660 0.6726
Ru ×4 at 0.6496 0.8337 0.5033
Ru ×4 at 0.6479 0.8328 0.1614
Ru ×4 at 0.8523 0.6669 0.3298
O ×4 at 0.8364 0.5410 0.8369
O ×4 at 0.8403 0.5443 0.5012
O ×4 at 0.6536 0.6987 0.9946
O ×4 at 0.6502 0.6983 0.3328
O ×4 at 0.6621 0.9578 0.6703
O ×4 at 0.6470 0.6942 0.6725
O ×4 at 0.8409 0.5445 0.1622
O ×4 at 0.8484 0.8016 0.1606
O ×4 at 0.6644 0.9579 0.9977
O ×4 at 0.8510 0.8060 0.8365
O ×4 at 0.6571 0.9547 0.3320
O ×4 at 0.8505 0.8009 0.5017
Volume 221.5 Å³ per formula unit, formation energy -1.626 eV/atom


## Relaxed crystal structures (±5 kJ/mol per atom)

### NaCo2O3
Space group P2_1 (No. 4), 12 atoms in the conventional cell
Cell: a = 5.804 Å, b = 5.091 Å, c = 5.868 Å, β = 119.17 °
Na ×2 at 0.9972 0.9922 0.3286
Co ×2 at 0.3373 0.5170 0.3280
Co ×2 at 0.3315 0.0099 0.0064
O ×2 at 0.3886 0.3823 0.0438
O ×2 at 0.3895 0.9002 0.3306
O ×2 at 0.9858 0.4593 0.2760
Volume 75.7 Å³ per formula unit, formation energy -785 kJ/mol

### Li4Co3Mn3Ti2O16
Space group P1 (No. 1), 28 atoms in the conventional cell
Cell: a = 5.646 Å, b = 5.661 Å, c = 9.276 Å, α = 90.33 °, β = 90.35 °, γ = 119.19 °
Li ×1 at 0.3393 0.6774 0.1009
Li ×1 at 0.9952 0.0028 0.0033
Li ×1 at 0.9883 0.9948 0.5059
Li ×1 at 0.6665 0.3322 0.6078
Ti ×1 at 0.3310 0.6585 0.5078
Ti ×1 at 0.6697 0.3344 0.0025
Mn ×1 at 0.1711 0.8287 0.7837
Mn ×1 at 0.8277 0.6562 0.2823
Mn ×1 at 0.3374 0.1697 0.2860
Co ×1 at 0.6615 0.8310 0.7854
Co ×1 at 0.1717 0.3409 0.7862
Co ×1 at 0.8280 0.1682 0.2856
O ×1 at 0.6645 0.8314 0.3984
O ×1 at 0.4806 0.5181 0.6661
O ×1 at 0.3363 0.6697 0.8905
O ×1 at 0.9997 1.0000 0.6922
O ×1 at 0.9982 0.9944 0.1915
O ×1 at 0.1592 0.3226 0.4059
O ×1 at 0.4776 0.9612 0.6631
O ×1 at 0.0371 0.5187 0.6655
O ×1 at 0.8384 0.1709 0.8999
O ×1 at 0.1435 0.8065 0.4113
O ×1 at 0.9678 0.4803 0.1662
O ×1 at 0.5243 0.0446 0.1590
O ×1 at 0.6665 0.3376 0.3917
O ×1 at 0.8448 0.6738 0.8994
O ×1 at 0.5440 0.5127 0.1514
O ×1 at 0.3306 0.1630 0.9026
Volume 258.8 Å³ per formula unit, formation energy -5857 kJ/mol

### Li7CoMn4O12
Space group Cm (No. 8), 48 atoms in the conventional cell
Cell: a = 9.576 Å, b = 2.813 Å, c = 15.201 Å, β = 98.38 °
Li ×2 at 0.2279 0.5000 0.0697
Li ×2 at 0.2463 0.0000 0.2478
Li ×2 at 0.2684 0.5000 0.4329
Li ×2 at 0.2642 0.0000 0.5876
Li ×2 at 0.2561 0.5000 0.7571
Li ×2 at 0.2338 0.0000 0.9025
Li ×2 at 0.4962 0.0000 0.8290
Mn ×2 at 0.4749 0.5000 0.9846
Mn ×2 at 0.0111 0.0000 0.6734
Mn ×2 at 0.4852 0.0000 0.1617
Mn ×2 at 0.0152 0.0000 0.3428
Co ×2 at 0.0182 0.5000 0.5087
O ×2 at 0.0937 0.5000 0.9575
O ×2 at 0.0933 0.0000 0.1169
O ×2 at 0.1217 0.5000 0.2973
O ×2 at 0.1335 0.0000 0.4725
O ×2 at 0.1192 0.5000 0.6259
O ×2 at 0.1196 0.0000 0.7786
O ×2 at 0.3764 0.5000 0.2053
O ×2 at 0.4074 0.0000 0.3888
O ×2 at 0.4069 0.5000 0.5482
O ×2 at 0.3941 0.0000 0.7024
O ×2 at 0.3710 0.5000 0.8791
O ×2 at 0.3659 0.0000 0.0298
Volume 202.5 Å³ per formula unit, formation energy -4859 kJ/mol

### Li7Mn5O12
Space group P-1 (No. 2), 24 atoms in the conventional cell
Cell: a = 5.201 Å, b = 5.618 Å, c = 7.567 Å, α = 78.98 °, β = 74.13 °, γ = 89.69 °
Li ×1 at 0.5000 0.0000 0.0000
Li ×2 at 0.3303 0.5860 0.6736
Li ×2 at 0.9522 0.2355 0.0190
Li ×2 at 0.3433 0.0824 0.6824
Mn ×2 at 0.8261 0.8365 0.6740
Mn ×1 at 0.5000 0.5000 0.0000
Mn ×2 at 0.1633 0.6679 0.3297
O ×2 at 0.9253 0.5455 0.8165
O ×2 at 0.2098 0.3750 0.4995
O ×2 at 0.5717 0.2210 0.1602
O ×2 at 0.9282 0.0519 0.8157
O ×2 at 0.2483 0.8739 0.4785
O ×2 at 0.5174 0.6902 0.1859
Volume 208.5 Å³ per formula unit, formation energy -5034 kJ/mol

### NiNdO3
Space group P2_1/c (No. 14), 20 atoms in the conventional cell
Cell: a = 5.330 Å, b = 5.433 Å, c = 9.247 Å, β = 125.10 °
Nd ×4 at 0.7601 0.0505 0.7499
Ni ×2 at 0.5000 0.0000 0.0000
Ni ×2 at 0.0000 0.5000 0.0000
O ×4 at 0.7551 0.7010 0.0412
O ×4 at 0.1573 0.7858 0.9580
O ×4 at 0.3219 0.5155 0.2434
Volume 54.8 Å³ per formula unit, formation energy -1205 kJ/mol

### Ba3BiN
Space group Pm-3m (No. 221), 5 atoms in the conventional cell
Cell: a = 5.498 Å
Ba ×3 at 0.5000 0.0000 0.0000
Bi ×1 at 0.5000 0.5000 0.5000
N ×1 at 0.0000 0.0000 0.0000
Volume 166.2 Å³ per formula unit, formation energy -449 kJ/mol